Relaxed crystal structures (computed, machine-learned potential, ±0.05 eV per atom)

### MgNb5O9
Space group P1 (No. 1), 15 atoms in the conventional cell
Cell: a = 5.294 Å, b = 5.515 Å, c = 6.534 Å, α = 101.75 °, β = 91.42 °, γ = 114.85 °
Mg ×1 at 0.8792 0.9813 0.5792; neighbours 6 O at 1.92–2.31 Å
Nb ×1 at 0.0575 0.8764 0.0350; neighbours 5 O at 1.96–2.25 Å, 1 Nb at 2.52 Å
Nb ×1 at 0.5982 0.3779 0.5778; neighbours 7 O at 2.05–2.28 Å, 2 Nb at 2.56–2.90 Å
Nb ×1 at 0.3980 0.7297 0.8466; neighbours 6 O at 2.09–2.34 Å, 3 Nb at 2.52–2.90 Å
Nb ×1 at 0.2651 0.5511 0.4387; neighbours 7 O at 2.09–2.38 Å, 2 Nb at 2.56–2.61 Å
Nb ×1 at 0.6724 0.2950 0.1163; neighbours 6 O at 1.98–2.29 Å
O ×1 at 0.6482 0.5218 0.9251; neighbours 4 Nb at 1.98–2.22 Å
O ×1 at 0.8042 0.0441 0.9297; neighbours 3 Nb at 2.01–2.09 Å, 1 Mg at 2.31 Å
O ×1 at 0.4873 0.9657 0.5928; neighbours 1 Mg at 2.05 Å, 3 Nb at 2.09–2.25 Å
O ×1 at 0.0079 0.7028 0.6856; neighbours 4 Nb at 2.13–2.38 Å, 1 Mg at 2.14 Å
O ×1 at 0.2129 0.3216 0.6685; neighbours 1 Mg at 1.92 Å, 3 Nb at 2.05–2.11 Å
O ×1 at 0.3072 0.1777 0.2677; neighbours 4 Nb at 1.96–2.28 Å
O ×1 at 0.8460 0.2424 0.3671; neighbours 3 Nb at 1.99–2.16 Å, 1 Mg at 2.25 Å
O ×1 at 0.6791 0.6322 0.3521; neighbours 1 Mg at 2.02 Å, 3 Nb at 2.15–2.17 Å
O ×1 at 0.1368 0.5804 0.1176; neighbours 4 Nb at 2.01–2.34 Å
Volume 168.2 Å³ per formula unit, formation energy −36.60 eV per formula unit

### K3N
Space group P6_3/mcm (No. 193), 8 atoms in the conventional cell
Cell: a = 7.692 Å, c = 7.179 Å
K ×6 at 0.7324 0.7324 0.2500; neighbours 2 N at 2.73 Å
N ×2 at 0.0000 0.0000 0.0000; neighbours 6 K at 2.73 Å
Volume 183.9 Å³ per formula unit, formation energy 1.93 eV per formula unit
Same arrangement of atoms: Ba3N

### NaSrAlF6
Space group Pna2_1 (No. 33), 72 atoms in the conventional cell
Cell: a = 18.114 Å, b = 5.265 Å, c = 9.366 Å
Na ×4 at 0.8133 0.7557 0.8687; neighbours 8 F at 2.22–2.70 Å
Na ×4 at 0.9332 0.2644 0.7727; neighbours 8 F at 2.22–2.79 Å
Sr ×4 at 0.6349 0.7561 0.6394; neighbours 10 F at 2.45–3.09 Å
Sr ×4 at 0.8861 0.7550 0.5031; neighbours 10 F at 2.44–3.09 Å
Al ×4 at 0.4941 0.7349 0.8978; neighbours 6 F at 1.78–1.82 Å
Al ×4 at 0.7541 0.2511 0.7426; neighbours 6 F at 1.78–1.82 Å
F ×4 at 0.6794 0.9664 0.1731; neighbours 1 Al at 1.78 Å, 2 Na at 2.39–2.48 Å, 1 Sr at 2.50 Å
F ×4 at 0.5752 0.0572 0.4657; neighbours 1 Al at 1.78 Å, 2 Na at 2.38–2.45 Å, 1 Sr at 2.52 Å
F ×4 at 0.7105 0.4795 0.1498; neighbours 1 Al at 1.79 Å, 1 Na at 2.40 Å, 2 Sr at 2.52–3.04 Å
F ×4 at 0.9313 0.8325 0.7511; neighbours 1 Al at 1.82 Å, 2 Na at 2.28–2.44 Å, 1 Sr at 2.50 Å
F ×4 at 0.8107 0.8086 0.1033; neighbours 1 Al at 1.78 Å, 1 Na at 2.22 Å, 2 Sr at 2.58–3.09 Å
F ×4 at 0.5576 0.8048 0.0376; neighbours 1 Al at 1.78 Å, 1 Na at 2.22 Å, 2 Sr at 2.60–3.09 Å
F ×4 at 0.9624 0.0418 0.9921; neighbours 1 Al at 1.80 Å, 1 Na at 2.42 Å, 2 Sr at 2.51–2.95 Å
F ×4 at 0.7110 0.5051 0.8403; neighbours 1 Al at 1.80 Å, 1 Na at 2.29 Å, 2 Sr at 2.67 Å
F ×4 at 0.6827 0.6953 0.3898; neighbours 1 Al at 1.82 Å, 2 Na at 2.32–2.40 Å, 1 Sr at 2.51 Å
F ×4 at 0.6900 0.0331 0.8277; neighbours 1 Al at 1.82 Å, 2 Sr at 2.44–2.50 Å, 1 Na at 2.70 Å
F ×4 at 0.5603 0.5245 0.8142; neighbours 1 Al at 1.81 Å, 2 Sr at 2.45–2.47 Å, 1 Na at 2.79 Å
F ×4 at 0.9645 0.4901 0.2973; neighbours 1 Al at 1.80 Å, 1 Na at 2.27 Å, 2 Sr at 2.64–2.77 Å
Volume 111.7 Å³ per formula unit, formation energy −34.89 eV per formula unit